# Crystal structures (calculated, ±0.05 eV/atom)

MgV5H20NO22
Space group P-1 (No. 2), 98 atoms in the conventional cell
Cell: a = 8.821 Å, b = 10.371 Å, c = 11.523 Å, α = 67.72 °, β = 81.71 °, γ = 82.61 °
Mg ×2 at 0.7249 0.8071 0.7854
V ×2 at 0.2115 0.9738 0.0284
V ×2 at 0.0112 0.9178 0.2821
V ×2 at 0.7974 0.3420 0.0226
V ×2 at 0.8893 0.7172 0.1856
V ×2 at 0.2674 0.7040 0.2317
H ×2 at 0.6351 0.9081 0.5644
H ×2 at 0.3618 0.8411 0.6397
H ×2 at 0.7281 0.0878 0.1628
H ×2 at 0.9226 0.4915 0.6891
H ×2 at 0.4923 0.6574 0.7876
H ×2 at 0.6343 0.5546 0.8242
H ×2 at 0.5029 0.7282 0.9850
H ×2 at 0.6146 0.8194 0.0059
H ×2 at 0.9261 0.8454 0.8979
H ×2 at 0.6788 0.0881 0.3774
H ×2 at 0.8868 0.5609 0.8773
H ×2 at 0.9265 0.6251 0.0093
H ×2 at 0.4369 0.9796 0.3810
H ×2 at 0.6889 0.8343 0.3966
H ×2 at 0.4009 0.6159 0.4801
H ×2 at 0.5420 0.4505 0.3881
H ×2 at 0.8204 0.3368 0.3475
H ×2 at 0.8643 0.2469 0.4984
H ×2 at 0.5453 0.7667 0.4872
H ×2 at 0.1039 0.8333 0.6086
N ×2 at 0.1063 0.7388 0.5967
O ×2 at 0.1393 0.0738 0.1535
O ×2 at 0.3575 0.8834 0.1085
O ×2 at 0.8032 0.1186 0.0902
O ×2 at 0.2555 0.1301 0.9151
O ×2 at 0.0561 0.8734 0.1158
O ×2 at 0.9529 0.0036 0.3742
O ×2 at 0.8589 0.8160 0.3039
O ×2 at 0.1681 0.8055 0.3415
O ×2 at 0.0176 0.3005 0.9851
O ×2 at 0.7109 0.3334 0.1579
O ×2 at 0.3307 0.6483 0.0797
O ×2 at 0.0828 0.6069 0.2616
O ×2 at 0.7855 0.5870 0.2422
O ×2 at 0.3937 0.6069 0.3206
O ×2 at 0.6442 0.9443 0.6306
O ×2 at 0.8381 0.5239 0.9658
O ×2 at 0.6039 0.6510 0.7742
O ×2 at 0.5845 0.7899 0.9423
O ×2 at 0.9215 0.6996 0.7555
O ×2 at 0.9554 0.6973 0.6303
O ×2 at 0.4045 0.1459 0.5532
O ×2 at 0.4158 0.6365 0.5528
Volume 481.0 Å³ per formula unit, formation energy -1.430 eV/atom

MgH4P6N12
Space group Cmce (No. 64), 92 atoms in the conventional cell
Cell: a = 8.408 Å, b = 4.817 Å, c = 21.334 Å
Mg ×4 at 0.5000 0.5000 0.5000
P ×16 at 0.6647 0.0037 0.5869
P ×8 at 0.0000 0.5989 0.7111
H ×16 at 0.7389 0.5155 0.6876
N ×16 at 0.8470 0.5217 0.6658
N ×16 at 0.6838 0.6833 0.5656
N ×8 at 0.0000 0.9269 0.7253
N ×8 at 0.5000 0.1306 0.5622
Volume 216.0 Å³ per formula unit, formation energy -0.543 eV/atom

NaMgH3
Space group Pnma (No. 62), 20 atoms in the conventional cell
Cell: a = 5.393 Å, b = 7.568 Å, c = 5.312 Å
Na ×4 at 0.0323 0.2500 0.0061
Mg ×4 at 0.5000 0.5000 0.0000
H ×8 at 0.7920 0.0426 0.2066
H ×4 at 0.9754 0.2500 0.5816
Volume 54.2 Å³ per formula unit, formation energy -0.294 eV/atom

Na2Mg2NiH6
Space group Pnma (No. 62), 44 atoms in the conventional cell
Cell: a = 11.292 Å, b = 8.323 Å, c = 5.336 Å
Na ×4 at 0.1071 0.7500 0.9562
Na ×4 at 0.3293 0.7500 0.4361
Mg ×8 at 0.1276 0.4926 0.4377
Ni ×4 at 0.4996 0.7500 0.0555
H ×4 at 0.4048 0.7500 0.8357
H ×8 at 0.4788 0.6005 0.2355
H ×4 at 0.6333 0.7500 0.9687
H ×8 at 0.2240 0.5180 0.1318
Volume 125.4 Å³ per formula unit, formation energy -0.279 eV/atom